Crystal structures (calculated, machine-learned potential, ±0.03 eV per atom)

Na17Zr12Si11P7O72
Space group P1 (No. 1), 119 atoms in the conventional cell
Cell: a = 8.994 Å, b = 9.161 Å, c = 22.277 Å, α = 91.55 °, β = 90.35 °, γ = 118.57 °
Na: neighbours 5 to 8 O at 2.29–2.93 Å
Zr: neighbours 6 O at 1.95–2.24 Å
Si: neighbours 4 O at 1.61–1.64 Å
P: neighbours 4 O at 1.52–1.55 Å
O: neighbours 0 to 1 P at 1.52–1.55 Å, 1 Zr at 1.95–2.24 Å, 0 to 3 Na at 2.29–2.93 Å, 0 to 1 Si at 1.61–1.64 Å
Volume 1611.0 Å³ per formula unit, formation energy -366.35 eV per formula unit

Li4SiO4
Space group P2_1 (No. 4), 126 atoms in the conventional cell
Cell: a = 11.488 Å, b = 6.033 Å, c = 16.583 Å, β = 99.05 °
Li: neighbours 4 to 5 O at 1.87–2.37 Å
Si: neighbours 4 O at 1.60–1.68 Å
O: neighbours 1 Si at 1.60–1.68 Å, 3 to 5 Li at 1.87–2.37 Å
Volume 81.1 Å³ per formula unit, formation energy -24.03 eV per formula unit

CuPO4
Space group P2_1/c (No. 14), 24 atoms in the conventional cell
Cell: a = 4.579 Å, b = 8.484 Å, c = 7.626 Å, β = 118.02 °
Cu ×2; neighbours 4 O at 1.80–1.84 Å
Cu ×2; neighbours 6 O at 1.82–2.39 Å
P ×4; neighbours 4 O at 1.53–1.56 Å
O ×4; neighbours 1 P at 1.53 Å, 1 Cu at 1.82 Å
O ×4; neighbours 1 P at 1.53 Å, 1 Cu at 1.80 Å
O ×4; neighbours 1 P at 1.54 Å, 1 Cu at 1.83 Å
O ×4; neighbours 1 P at 1.56 Å, 2 Cu at 1.84–2.39 Å
Volume 65.4 Å³ per formula unit, formation energy -9.66 eV per formula unit

Ag7Zr6F31
Space group R-3 (No. 148), 132 atoms in the conventional cell
Cell: a = 13.889 Å, c = 9.723 Å
Zr ×18; neighbours 9 F at 2.04–2.86 Å
Ag ×3; neighbours 6 F at 2.49 Å
Ag ×18; neighbours 7 F at 2.43–2.63 Å
F ×3; neighbours 6 Zr at 2.86 Å
F ×18; neighbours 2 Zr at 2.10 Å
F ×18; neighbours 2 Zr at 2.11–2.13 Å
F ×18; neighbours 2 Zr at 2.17 Å, 2 Ag at 2.59–2.63 Å
F ×18; neighbours 1 Zr at 2.05 Å, 3 Ag at 2.43–2.49 Å
F ×18; neighbours 1 Zr at 2.04 Å, 3 Ag at 2.45–2.49 Å
Volume 541.4 Å³ per formula unit, formation energy -136.73 eV per formula unit


Crystal structure (±5 kJ/mol per atom)

### Sn2H22N4S6O3
Space group P4_12_12 (No. 92), 148 atoms in the conventional cell
Cell: a = 8.535 Å, c = 22.619 Å
Sn ×8 at 0.5262 0.5261 0.4259; neighbours 4 S at 2.34–2.45 Å
H ×8 at 0.0664 0.4536 0.2861; neighbours 1 N at 1.03 Å
H ×8 at 0.8089 0.6525 0.2752; neighbours 1 N at 1.03 Å
H ×8 at 0.0984 0.3545 0.3497; neighbours 1 N at 1.04 Å
H ×8 at 0.6577 0.5700 0.2396; neighbours 1 N at 1.03 Å
H ×8 at 0.1355 0.5480 0.3459; neighbours 1 N at 1.03 Å
H ×8 at 0.4773 0.8604 0.3118; neighbours 1 O at 0.97 Å
H ×8 at 0.4088 0.6067 0.2843; neighbours 1 O at 0.98 Å
H ×8 at 0.8403 0.4980 0.2304; neighbours 1 N at 1.02 Å
H ×8 at 0.7976 0.6692 0.2008; neighbours 1 N at 1.04 Å
H ×8 at 0.9492 0.4809 0.3458; neighbours 1 N at 1.03 Å
H ×8 at 0.6536 0.8991 0.3086; neighbours 1 O at 0.97 Å
S ×4 at 0.6725 0.6725 0.5000; neighbours 2 Sn at 2.44 Å
S ×4 at 0.3777 0.3777 0.5000; neighbours 2 Sn at 2.45 Å
S ×8 at 0.3483 0.6998 0.3804; neighbours 1 Sn at 2.36 Å
S ×8 at 0.6863 0.3685 0.3666; neighbours 1 Sn at 2.34 Å
N ×8 at 0.0616 0.4604 0.3317; neighbours 4 H at 1.03 Å
N ×8 at 0.7755 0.5972 0.2367; neighbours 4 H at 1.02 Å
O ×4 at 0.4493 0.5507 0.2500; neighbours 2 H at 0.98 Å
O ×8 at 0.5527 0.9268 0.2913; neighbours 2 H at 0.97 Å
Volume 412.0 Å³ per formula unit, formation energy −2054 kJ/mol